Relaxed crystal structures (computed, ±0.03 eV per atom)

### NaYSe4O12
Space group P1 (No. 1), 18 atoms in the conventional cell
Cell: a = 5.695 Å, b = 5.934 Å, c = 9.067 Å, α = 84.36 °, β = 89.91 °, γ = 73.10 °
Na ×1 at 0.3677 0.5655 0.5183; neighbours 7 O at 2.32–2.97 Å
Y ×1 at 0.1079 0.9320 0.0601; neighbours 6 O at 2.21–2.28 Å
Se ×1 at 0.5575 0.0561 0.2885; neighbours 4 O at 1.60–1.67 Å
Se ×1 at 0.5049 0.9471 0.7467; neighbours 3 O at 1.60–2.06 Å
Se ×1 at 0.9503 0.4982 0.3036; neighbours 3 O at 1.59–2.14 Å
Se ×1 at 0.9908 0.4866 0.8284; neighbours 4 O at 1.61–1.67 Å
O ×1 at 0.6200 0.7675 0.3427; neighbours 2 Se at 1.67–2.14 Å, 1 Na at 2.58 Å
O ×1 at 0.7579 0.6314 0.7110; neighbours 2 Se at 1.67–2.06 Å, 1 Na at 2.97 Å
O ×1 at 0.2531 0.4156 0.7515; neighbours 1 Se at 1.61 Å, 1 Na at 2.38 Å
O ×1 at 0.2800 0.1309 0.2103; neighbours 1 Se at 1.65 Å, 1 Y at 2.28 Å
O ×1 at 0.9263 0.2511 0.9029; neighbours 1 Se at 1.63 Å, 1 Y at 2.24 Å
O ×1 at 0.7437 0.0965 0.1590; neighbours 1 Se at 1.63 Å, 1 Y at 2.25 Å
O ×1 at 0.3007 0.9046 0.6400; neighbours 1 Se at 1.60 Å, 1 Na at 2.32 Å
O ×1 at 0.1309 0.6708 0.2632; neighbours 1 Se at 1.67 Å, 1 Y at 2.27 Å, 1 Na at 2.61 Å
O ×1 at 0.5720 0.2071 0.4233; neighbours 1 Se at 1.60 Å, 1 Na at 2.35 Å
O ×1 at 0.4329 0.8780 0.9195; neighbours 1 Se at 1.66 Å, 1 Y at 2.21 Å
O ×1 at 0.0184 0.3998 0.4728; neighbours 1 Se at 1.59 Å, 1 Na at 2.51 Å
O ×1 at 0.9849 0.6613 0.9582; neighbours 1 Se at 1.64 Å, 1 Y at 2.21 Å
Volume 291.6 Å³ per formula unit, formation energy −25.06 eV per formula unit

---

### NaYSe2O6
Space group Pna2_1 (No. 33), 40 atoms in the conventional cell
Cell: a = 12.686 Å, b = 8.460 Å, c = 5.367 Å
Na ×4 at 0.3806 0.9921 0.7900; neighbours 6 O at 2.37–2.92 Å
Y ×4 at 0.9160 0.1774 0.2421; neighbours 7 O at 2.25–2.51 Å
Se ×4 at 0.7976 0.9702 0.7489; neighbours 3 O at 1.69 Å
Se ×4 at 0.5827 0.2647 0.7959; neighbours 3 O at 1.68–1.73 Å
O ×4 at 0.5159 0.1476 0.9943; neighbours 1 Se at 1.68 Å, 1 Y at 2.36 Å, 2 Na at 2.37–2.42 Å
O ×4 at 0.1991 0.8686 0.0634; neighbours 1 Se at 1.69 Å, 1 Y at 2.29 Å, 1 Na at 2.92 Å
O ×4 at 0.3265 0.0929 0.1958; neighbours 1 Se at 1.69 Å, 1 Y at 2.26 Å, 1 Na at 2.44 Å
O ×4 at 0.4839 0.5652 0.3792; neighbours 1 Se at 1.73 Å, 2 Y at 2.34–2.51 Å
O ×4 at 0.4702 0.7816 0.0191; neighbours 1 Se at 1.68 Å, 1 Y at 2.25 Å, 1 Na at 2.44 Å
O ×4 at 0.7144 0.5470 0.5397; neighbours 1 Se at 1.70 Å, 1 Y at 2.27 Å, 1 Na at 2.52 Å
Volume 144.0 Å³ per formula unit, formation energy −20.25 eV per formula unit

---

### Na2SiO8
Space group P-1 (No. 2), 22 atoms in the conventional cell
Cell: a = 5.050 Å, b = 6.789 Å, c = 10.120 Å, α = 101.23 °, β = 102.71 °, γ = 104.82 °
Na ×2 at 0.4502 0.1795 0.9357; neighbours 8 O at 2.24–3.05 Å
Na ×2 at 0.3066 0.5527 0.6065; neighbours 7 O at 2.21–2.96 Å
Si ×2 at 0.9457 0.7143 0.7748; neighbours 4 O at 1.55–1.78 Å
O ×2 at 0.7765 0.5971 0.8898; neighbours 1 O at 1.33 Å, 1 Si at 1.78 Å, 1 Na at 2.73 Å
O ×2 at 0.7594 0.8962 0.7514; neighbours 1 O at 1.33 Å, 1 Si at 1.75 Å, 1 Na at 2.70 Å
O ×2 at 0.2615 0.8228 0.8624; neighbours 1 Si at 1.55 Å, 3 Na at 2.24–2.96 Å
O ×2 at 0.8353 0.5564 0.6258; neighbours 1 Si at 1.56 Å, 3 Na at 2.21–2.63 Å
O ×2 at 0.3136 0.0892 0.6168; neighbours 1 O at 1.20 Å, 1 Na at 3.05 Å
O ×2 at 0.2452 0.9164 0.5368; neighbours 1 O at 1.20 Å, 1 Na at 2.77 Å
O ×2 at 0.5097 0.4719 0.8248; neighbours 1 O at 1.33 Å, 3 Na at 2.45–2.97 Å
O ×2 at 0.8713 0.0829 0.8469; neighbours 1 O at 1.33 Å, 2 Na at 2.66–2.72 Å
Volume 157.7 Å³ per formula unit, formation energy −12.89 eV per formula unit

---

### Na2Si2O5
Space group Pca2_1 (No. 29), 36 atoms in the conventional cell
Cell: a = 9.385 Å, b = 5.539 Å, c = 8.317 Å
Na ×4 at 0.0107 0.5628 0.4775; neighbours 6 O at 2.33–2.84 Å
Na ×4 at 0.7542 0.5873 0.7529; neighbours 7 O at 2.34–2.92 Å
Si ×4 at 0.9542 0.0483 0.2494; neighbours 4 O at 1.57–1.65 Å
Si ×4 at 0.1935 0.8703 0.0568; neighbours 4 O at 1.57–1.65 Å
O ×4 at 0.7336 0.3925 0.0012; neighbours 1 Si at 1.57 Å, 4 Na at 2.34–2.49 Å
O ×4 at 0.9993 0.6795 0.7464; neighbours 1 Si at 1.57 Å, 4 Na at 2.33–2.81 Å
O ×4 at 0.9169 0.1419 0.7112; neighbours 2 Si at 1.64–1.65 Å, 2 Na at 2.84–2.92 Å
O ×4 at 0.8857 0.9572 0.4218; neighbours 2 Si at 1.65 Å, 2 Na at 2.52–2.81 Å
O ×4 at 0.6697 0.9712 0.6181; neighbours 2 Si at 1.64 Å, 1 Na at 2.53 Å
Volume 108.1 Å³ per formula unit, formation energy −25.68 eV per formula unit

---

### Na2Si2O5
Space group Pna2_1 (No. 33), 36 atoms in the conventional cell
Cell: a = 8.094 Å, b = 11.895 Å, c = 4.798 Å
Na ×4 at 0.9351 0.2738 0.5724; neighbours 5 O at 2.37–2.54 Å
Na ×4 at 0.1878 0.1911 0.0978; neighbours 6 O at 2.28–2.88 Å
Si ×4 at 0.4474 0.9322 0.5238; neighbours 4 O at 1.58–1.64 Å
Si ×4 at 0.6081 0.4743 0.6406; neighbours 4 O at 1.58–1.64 Å
O ×4 at 0.4719 0.9618 0.1924; neighbours 2 Si at 1.63 Å, 1 Na at 2.43 Å
O ×4 at 0.5573 0.4860 0.9708; neighbours 2 Si at 1.64 Å, 1 Na at 2.43 Å
O ×4 at 0.1645 0.1504 0.5787; neighbours 1 Si at 1.58 Å, 4 Na at 2.36–2.54 Å
O ×4 at 0.5282 0.8146 0.5888; neighbours 1 Si at 1.58 Å, 4 Na at 2.28–2.54 Å
O ×4 at 0.7513 0.0704 0.0834; neighbours 2 Si at 1.63 Å, 1 Na at 2.88 Å
Volume 115.5 Å³ per formula unit, formation energy −25.80 eV per formula unit

---

### Na6Si2O7
Space group P-1 (No. 2), 120 atoms in the conventional cell
Cell: a = 5.787 Å, b = 11.544 Å, c = 23.059 Å, α = 89.92 °, β = 88.81 °, γ = 88.79 °
Na ×2 at 0.2450 0.0071 0.7622; neighbours 5 O at 2.30–2.51 Å
Na ×2 at 0.3779 0.9829 0.6228; neighbours 5 O at 2.26–2.67 Å
Na ×2 at 0.7464 0.9947 0.7270; neighbours 6 O at 2.36–2.96 Å
Na ×2 at 0.6346 0.0244 0.8588; neighbours 5 O at 2.24–2.49 Å
Na ×2 at 0.7539 0.4723 0.9925; neighbours 5 O at 2.28–2.65 Å
Na ×2 at 0.2518 0.9622 0.4948; neighbours 6 O at 2.32–3.03 Å
Na ×2 at 0.2587 0.4743 0.7487; neighbours 6 O at 2.29–2.80 Å
Na ×2 at 0.3860 0.4973 0.8778; neighbours 5 O at 2.33–2.59 Å
Na ×2 at 0.8793 0.2602 0.7476; neighbours 5 O at 2.27–2.53 Å
Na ×2 at 0.7559 0.4908 0.4956; neighbours 4 O at 2.26–2.39 Å
Na ×2 at 0.2482 0.9862 0.9993; neighbours 4 O at 2.29–2.50 Å
Na ×2 at 0.8767 0.7214 0.9881; neighbours 5 O at 2.22–2.54 Å
Na ×2 at 0.3908 0.2107 0.6883; neighbours 4 O at 2.29–2.34 Å
Na ×2 at 0.1116 0.7493 0.7514; neighbours 5 O at 2.34–2.58 Å
Na ×2 at 0.7481 0.5286 0.7667; neighbours 5 O at 2.25–2.76 Å
Na ×2 at 0.8596 0.7710 0.4828; neighbours 5 O at 2.24–2.46 Å
Na ×2 at 0.4306 0.7647 0.9214; neighbours 4 O at 2.24–2.37 Å
Na ×2 at 0.0986 0.1569 0.8965; neighbours 4 O at 2.23–2.39 Å
Na ×2 at 0.5843 0.7824 0.8032; neighbours 5 O at 2.29–2.63 Å
Na ×2 at 0.6188 0.5200 0.6425; neighbours 5 O at 2.24–2.54 Å
Na ×2 at 0.9115 0.3827 0.8695; neighbours 5 O at 2.31–2.81 Å
Na ×2 at 0.8959 0.8773 0.5992; neighbours 4 O at 2.29–2.31 Å
Na ×2 at 0.5988 0.2933 0.5808; neighbours 4 O at 2.26–2.38 Å
Na ×2 at 0.0773 0.6503 0.6225; neighbours 4 O at 2.24–2.38 Å
Si ×2 at 0.4430 0.2536 0.8166; neighbours 4 O at 1.62–1.68 Å
Si ×2 at 0.5604 0.2509 0.9489; neighbours 4 O at 1.61–1.67 Å
Si ×2 at 0.0608 0.8934 0.8675; neighbours 4 O at 1.62–1.67 Å
Si ×2 at 0.9380 0.6305 0.8755; neighbours 4 O at 1.61–1.68 Å
Si ×2 at 0.5609 0.7486 0.6834; neighbours 4 O at 1.62–1.69 Å
Si ×2 at 0.4342 0.7537 0.5501; neighbours 4 O at 1.62–1.67 Å
Si ×2 at 0.9383 0.1271 0.6259; neighbours 4 O at 1.62–1.67 Å
Si ×2 at 0.0647 0.3956 0.6310; neighbours 4 O at 1.62–1.68 Å
O ×2 at 0.5429 0.1506 0.7742; neighbours 1 Si at 1.63 Å, 5 Na at 2.29–2.49 Å
O ×2 at 0.1663 0.2734 0.8125; neighbours 1 Si at 1.62 Å, 4 Na at 2.27–2.80 Å
O ×2 at 0.5808 0.3730 0.8077; neighbours 1 Si at 1.62 Å, 5 Na at 2.26–2.59 Å
O ×2 at 0.4890 0.2022 0.8835; neighbours 2 Si at 1.67 Å, 2 Na at 2.27–2.34 Å
O ×2 at 0.4590 0.1537 0.9933; neighbours 1 Si at 1.63 Å, 4 Na at 2.29–2.43 Å
O ×2 at 0.8378 0.2624 0.9497; neighbours 1 Si at 1.61 Å, 4 Na at 2.22–2.65 Å
O ×2 at 0.4333 0.3748 0.9611; neighbours 1 Si at 1.62 Å, 4 Na at 2.30–2.41 Å
O ×2 at 0.9108 0.9050 0.8087; neighbours 1 Si at 1.63 Å, 5 Na at 2.36–2.51 Å
O ×2 at 0.3333 0.9066 0.8521; neighbours 1 Si at 1.62 Å, 4 Na at 2.24–2.43 Å
O ×2 at 0.9700 0.9813 0.9181; neighbours 1 Si at 1.62 Å, 4 Na at 2.23–2.50 Å
O ×2 at 0.0362 0.7602 0.8951; neighbours 2 Si at 1.67 Å, 2 Na at 2.36 Å
O ×2 at 0.0606 0.5874 0.8156; neighbours 1 Si at 1.61 Å, 5 Na at 2.27–2.81 Å
O ×2 at 0.0155 0.5479 0.9286; neighbours 1 Si at 1.62 Å, 5 Na at 2.28–2.54 Å
O ×2 at 0.6602 0.6414 0.8704; neighbours 1 Si at 1.62 Å, 4 Na at 2.24–2.76 Å
O ×2 at 0.8386 0.7605 0.6781; neighbours 1 Si at 1.62 Å, 4 Na at 2.24–2.96 Å
O ×2 at 0.4382 0.8689 0.7047; neighbours 1 Si at 1.62 Å, 5 Na at 2.33–2.63 Å
O ×2 at 0.4795 0.6429 0.7246; neighbours 1 Si at 1.62 Å, 5 Na at 2.25–2.52 Å
O ×2 at 0.4672 0.7068 0.6181; neighbours 2 Si at 1.67 Å, 2 Na at 2.36–2.38 Å
O ×2 at 0.1593 0.7749 0.5430; neighbours 1 Si at 1.62 Å, 4 Na at 2.24–2.49 Å
O ×2 at 0.5737 0.8734 0.5422; neighbours 1 Si at 1.62 Å, 5 Na at 2.31–2.49 Å
O ×2 at 0.5342 0.6535 0.5068; neighbours 1 Si at 1.62 Å, 4 Na at 2.26–2.40 Å
O ×2 at 0.0616 0.0992 0.6867; neighbours 1 Si at 1.62 Å, 5 Na at 2.30–2.67 Å
O ×2 at 0.6608 0.1139 0.6296; neighbours 1 Si at 1.62 Å, 5 Na at 2.26–3.03 Å
O ×2 at 0.0530 0.0525 0.5726; neighbours 1 Si at 1.62 Å, 5 Na at 2.31–2.46 Å
O ×2 at 0.9831 0.2652 0.6080; neighbours 2 Si at 1.67 Å, 2 Na at 2.30–2.34 Å
O ×2 at 0.3409 0.3878 0.6405; neighbours 1 Si at 1.62 Å, 4 Na at 2.24–2.72 Å
O ×2 at 0.9302 0.4283 0.6911; neighbours 1 Si at 1.62 Å, 4 Na at 2.32–2.41 Å
O ×2 at 0.9775 0.4812 0.5795; neighbours 1 Si at 1.63 Å, 4 Na at 2.28–2.54 Å
Volume 192.5 Å³ per formula unit, formation energy −37.41 eV per formula unit

---

### Na8Si7O18
Space group P1 (No. 1), 33 atoms in the conventional cell
Cell: a = 5.634 Å, b = 7.546 Å, c = 11.533 Å, α = 101.79 °, β = 100.31 °, γ = 94.08 °
Na ×1 at 0.9799 0.2110 0.6778; neighbours 5 O at 2.13–2.80 Å
Na ×1 at 0.7523 0.6314 0.2225; neighbours 6 O at 2.21–3.02 Å
Na ×1 at 0.5678 0.2938 0.9769; neighbours 6 O at 2.22–2.99 Å
Na ×1 at 0.5123 0.0472 0.6451; neighbours 5 O at 2.16–2.78 Å
Na ×1 at 0.8104 0.7148 0.5202; neighbours 5 O at 2.17–2.71 Å
Na ×1 at 0.0232 0.4582 0.9474; neighbours 5 O at 2.19–2.63 Å
Na ×1 at 0.6013 0.0719 0.3477; neighbours 5 O at 2.24–2.72 Å
Na ×1 at 0.2516 0.3982 0.4682; neighbours 6 O at 2.33–2.67 Å
Si ×1 at 0.1419 0.9730 0.9987; neighbours 2 O at 1.66–1.69 Å, 2 Si at 2.38 Å
Si ×1 at 0.1456 0.3176 0.1577; neighbours 4 O at 1.56–1.68 Å
Si ×1 at 0.5782 0.4338 0.7127; neighbours 4 O at 1.56–1.87 Å
Si ×1 at 0.9004 0.8169 0.8098; neighbours 3 O at 1.56–1.83 Å, 1 Si at 2.38 Å
Si ×1 at 0.3821 0.6941 0.8810; neighbours 4 O at 1.55–1.76 Å
Si ×1 at 0.2931 0.7379 0.3692; neighbours 4 O at 1.57–1.74 Å
Si ×1 at 0.0602 0.9597 0.1921; neighbours 3 O at 1.56–1.70 Å, 1 Si at 2.38 Å
O ×1 at 0.4121 0.5510 0.9599; neighbours 1 Si at 1.55 Å, 2 Na at 2.22 Å
O ×1 at 0.7259 0.3240 0.7984; neighbours 1 Si at 1.58 Å, 4 Na at 2.19–2.51 Å
O ×1 at 0.7944 0.9250 0.2095; neighbours 1 Si at 1.56 Å, 2 Na at 2.24 Å
O ×1 at 0.9037 0.3987 0.1219; neighbours 1 Si at 1.56 Å, 3 Na at 2.21–2.35 Å
O ×1 at 0.2486 0.8347 0.2522; neighbours 2 Si at 1.63–1.65 Å, 2 Na at 2.50–3.02 Å
O ×1 at 0.8629 0.9219 0.7055; neighbours 1 Si at 1.56 Å, 3 Na at 2.31–2.33 Å
O ×1 at 0.4894 0.8690 0.4708; neighbours 1 Si at 1.58 Å, 3 Na at 2.16–2.41 Å
O ×1 at 0.3961 0.9089 0.9518; neighbours 2 Si at 1.65–1.69 Å, 1 Na at 2.94 Å
O ×1 at 0.0567 0.6459 0.3972; neighbours 1 Si at 1.57 Å, 3 Na at 2.17–2.44 Å
O ×1 at 0.3007 0.3704 0.6680; neighbours 1 Si at 1.56 Å, 3 Na at 2.13–2.78 Å
O ×1 at 0.1998 0.1983 0.0271; neighbours 2 Si at 1.66–1.68 Å, 2 Na at 2.35–2.52 Å
O ×1 at 0.6661 0.2735 0.5354; neighbours 1 O at 1.52 Å, 4 Na at 2.33–2.63 Å
O ×1 at 0.7030 0.4734 0.5987; neighbours 1 O at 1.52 Å, 1 Si at 1.67 Å, 3 Na at 2.28–2.80 Å
O ×1 at 0.6149 0.6762 0.7976; neighbours 3 Si at 1.76–1.87 Å
O ×1 at 0.1012 0.6664 0.7983; neighbours 2 Si at 1.66 Å, 1 Na at 2.63 Å
O ×1 at 0.4564 0.5555 0.3280; neighbours 1 O at 1.46 Å, 1 Si at 1.74 Å, 3 Na at 2.34–2.71 Å
O ×1 at 0.3941 0.4664 0.1997; neighbours 1 O at 1.46 Å, 1 Si at 1.66 Å, 2 Na at 2.24–2.99 Å
O ×1 at 0.1736 0.1812 0.2527; neighbours 2 Si at 1.65–1.70 Å, 2 Na at 2.63–2.72 Å
Volume 469.3 Å³ per formula unit, formation energy −74.82 eV per formula unit

---

### Na2Si2O5
Space group Pbcn (No. 60), 36 atoms in the conventional cell
Cell: a = 6.378 Å, b = 4.860 Å, c = 15.407 Å
Na ×8 at 0.0987 0.7633 0.9403; neighbours 5 O at 2.28–2.58 Å
Si ×8 at 0.1046 0.7014 0.1567; neighbours 4 O at 1.58–1.64 Å
O ×8 at 0.4525 0.2607 0.4222; neighbours 1 Si at 1.58 Å, 4 Na at 2.28–2.58 Å
O ×8 at 0.6763 0.8769 0.3480; neighbours 2 Si at 1.64 Å, 1 Na at 2.36 Å
O ×4 at 0.0000 0.7618 0.2500; neighbours 2 Si at 1.61 Å
Volume 119.4 Å³ per formula unit, formation energy −25.78 eV per formula unit

* * *

NaSiO3
Space group Pm-3m (No. 221), 5 atoms in the conventional cell
Cell: a = 3.515 Å
Na ×1 at 0.5000 0.5000 0.5000
Si ×1 at 0.0000 0.0000 0.0000
O ×3 at 0.0000 0.0000 0.5000
Volume 43.4 Å³ per formula unit, formation energy -10.71 eV per formula unit

---

NaSi2O7
Space group P1 (No. 1), 80 atoms in the conventional cell
Cell: a = 6.946 Å, b = 9.792 Å, c = 16.371 Å, α = 90.25 °, β = 90.34 °, γ = 91.78 °
Na: neighbours 6 to 12 O at 2.16–3.04 Å
Si: neighbours 4 O at 1.57–1.72 Å
O: neighbours 0 to 2 Si at 1.57–1.72 Å, 0 to 3 Na at 2.16–3.04 Å, 0 to 1 O at 1.21–1.49 Å
Volume 139.1 Å³ per formula unit, formation energy -19.56 eV per formula unit